Crystal structures (calculated, ±0.05 eV/atom)

### Ho4IrIn
Space group F-43m (No. 216), 96 atoms in the conventional cell
Cell: a = 13.464 Å
Ho ×24 at 0.5000 0.0000 0.6904; neighbours 2 In at 3.20 Å, 10 Ho at 3.41–3.62 Å, 2 Ir at 3.41 Å
Ho ×16 at 0.0995 0.0995 0.4005; neighbours 3 Ir at 2.82 Å, 3 In at 3.39 Å, 9 Ho at 3.41–3.79 Å
Ho ×24 at 0.2500 0.9421 0.2500; neighbours 2 Ir at 2.77 Å, 2 In at 3.42 Å, 10 Ho at 3.55–3.66 Å
In ×16 at 0.1672 0.1672 0.1672; neighbours 3 In at 3.15 Å, 9 Ho at 3.20–3.42 Å
Ir ×16 at 0.1092 0.8908 0.3908; neighbours 9 Ho at 2.77–3.41 Å
Volume 152.6 Å³ per formula unit, formation energy -0.614 eV/atom
Same arrangement of atoms: Y4IrIn, MgHo4Ni, Dy4PtCd, MgNd4Ni

---

### LaErS3
Space group P2_1/m (No. 11), 40 atoms in the conventional cell
Cell: a = 10.989 Å, b = 3.995 Å, c = 21.510 Å, β = 101.40 °
La ×2 at 0.1980 0.7500 0.2660; neighbours 8 S at 2.91–3.47 Å
La ×2 at 0.5904 0.7500 0.3652; neighbours 8 S at 2.86–3.32 Å
La ×2 at 0.8087 0.7500 0.2340; neighbours 8 S at 2.92–2.99 Å
La ×2 at 0.7010 0.7500 0.0364; neighbours 8 S at 2.91–3.16 Å
Er ×2 at 0.9465 0.7500 0.9159; neighbours 6 S at 2.59–2.79 Å
Er ×2 at 0.5286 0.7500 0.8505; neighbours 6 S at 2.64–2.80 Å
Er ×2 at 0.6807 0.7500 0.5463; neighbours 7 S at 2.69–2.92 Å
Er ×2 at 0.0233 0.7500 0.5880; neighbours 7 S at 2.72–2.90 Å
S ×2 at 0.4144 0.7500 0.5350; neighbours 3 Er at 2.72–2.89 Å, 2 La at 2.94 Å
S ×2 at 0.2939 0.7500 0.8648; neighbours 1 Er at 2.66 Å, 4 La at 2.91–2.97 Å
S ×2 at 0.7534 0.7500 0.8243; neighbours 2 Er at 2.59–2.64 Å, 2 La at 2.91 Å
S ×2 at 0.8631 0.7500 0.4644; neighbours 4 Er at 2.72–2.92 Å, 1 La at 3.32 Å
S ×2 at 0.9932 0.7500 0.7192; neighbours 1 Er at 2.90 Å, 4 La at 2.96–2.98 Å
S ×2 at 0.2483 0.7500 0.6727; neighbours 1 Er at 2.77 Å, 4 La at 2.89–2.98 Å
S ×2 at 0.6248 0.7500 0.6626; neighbours 1 Er at 2.69 Å, 4 La at 2.99–3.06 Å
S ×2 at 0.1420 0.7500 0.0141; neighbours 3 Er at 2.70–2.79 Å, 2 La at 2.98 Å
S ×2 at 0.4423 0.7500 0.0568; neighbours 2 Er at 2.80 Å, 3 La at 2.96–3.04 Å
S ×2 at 0.5350 0.7500 0.2294; neighbours 2 Er at 2.64 Å, 2 La at 2.86–2.99 Å
S ×2 at 0.9559 0.7500 0.1352; neighbours 2 Er at 2.61 Å, 3 La at 2.92–3.47 Å
S ×2 at 0.1566 0.7500 0.4016; neighbours 4 Er at 2.77–2.85 Å, 1 La at 3.04 Å
Volume 115.7 Å³ per formula unit, formation energy -2.472 eV/atom

---

### RuCl3
Space group C2/m (No. 12), 16 atoms in the conventional cell
Cell: a = 5.944 Å, b = 10.236 Å, c = 5.997 Å, β = 108.76 °
Ru ×4 at 0.5000 0.8343 0.5000; neighbours 6 Cl at 2.35 Å
Cl ×8 at 0.7523 0.1728 0.2670; neighbours 2 Ru at 2.35 Å
Cl ×4 at 0.7316 0.0000 0.7387; neighbours 2 Ru at 2.36 Å
Volume 86.4 Å³ per formula unit, formation energy -0.649 eV/atom

---

### Mg2CoTi3S8
Space group R-3m (No. 166), 42 atoms in the conventional cell
Cell: a = 7.196 Å, c = 18.037 Å
Mg ×6 at 0.0000 0.0000 0.8767; neighbours 4 S at 2.38–2.42 Å
Ti ×9 at 0.8333 0.6667 0.6667; neighbours 6 S at 2.45–2.49 Å
Co ×3 at 0.6667 0.3333 0.8333; neighbours 6 S at 2.48 Å
S ×6 at 0.0000 0.0000 0.7424; neighbours 1 Mg at 2.42 Å, 3 Ti at 2.49 Å
S ×18 at 0.5136 0.0272 0.7457; neighbours 1 Mg at 2.38 Å, 2 Ti at 2.45 Å, 1 Co at 2.48 Å
Volume 269.6 Å³ per formula unit, formation energy -1.344 eV/atom
Same arrangement of atoms: Mg2AlV3S8, Mg2La3VS8, Mg2CoCr3S8, Mg2Sc3WS8

---

### Nb21S8
Space group I4/m (No. 87), 58 atoms in the conventional cell
Cell: a = 16.758 Å, c = 3.343 Å
Nb ×8 at 0.2238 0.4819 0.5000; neighbours 3 S at 2.46–2.57 Å, 2 Nb at 2.90 Å
Nb ×8 at 0.8826 0.6840 0.5000; neighbours 2 S at 2.48 Å, 6 Nb at 2.86–2.90 Å
Nb ×8 at 0.1901 0.1985 0.0000; neighbours 4 S at 2.42–2.83 Å, 2 Nb at 2.86 Å
Nb ×8 at 0.9512 0.8650 0.5000; neighbours 4 S at 2.52 Å
Nb ×8 at 0.9181 0.5496 0.0000; neighbours 1 S at 2.64 Å, 6 Nb at 2.82–2.87 Å
Nb ×2 at 0.5000 0.5000 0.5000; neighbours 4 S at 2.53 Å
S ×8 at 0.7855 0.6342 0.0000; neighbours 8 Nb at 2.48–2.83 Å
S ×8 at 0.3634 0.4359 0.5000; neighbours 7 Nb at 2.42–2.53 Å
Volume 469.4 Å³ per formula unit, formation energy -0.692 eV/atom

---

### Mg6Si5
Space group Pm (No. 6), 22 atoms in the conventional cell
Cell: a = 7.285 Å, b = 3.945 Å, c = 14.543 Å, β = 99.08 °
Mg ×1 at 0.6232 0.5000 0.0433; neighbours 5 Si at 2.88–2.98 Å, 7 Mg at 3.15–3.47 Å
Mg ×1 at 0.2300 0.5000 0.4576; neighbours 6 Si at 2.72–3.14 Å, 4 Mg at 3.19–3.30 Å
Mg ×1 at 0.7260 0.0000 0.7189; neighbours 6 Si at 2.76–3.02 Å, 5 Mg at 3.07–3.24 Å
Mg ×1 at 0.0625 0.5000 0.2156; neighbours 7 Si at 2.87–2.96 Å, 4 Mg at 3.17–3.25 Å
Mg ×1 at 0.5671 0.5000 0.2901; neighbours 5 Si at 2.66–2.98 Å, 4 Mg at 3.00–3.30 Å
Mg ×1 at 0.4575 0.5000 0.7956; neighbours 5 Si at 2.83–2.87 Å, 5 Mg at 3.11–3.44 Å
Mg ×1 at 0.9656 0.0000 0.5629; neighbours 6 Si at 2.63–3.03 Å, 4 Mg at 2.92–3.30 Å
Mg ×1 at 0.5783 0.0000 0.4729; neighbours 6 Si at 2.79–3.12 Å, 5 Mg at 2.92–3.30 Å
Mg ×1 at 0.3742 0.0000 0.1523; neighbours 4 Si at 2.67–2.75 Å, 8 Mg at 3.00–3.26 Å
Mg ×1 at 0.9247 0.5000 0.8814; neighbours 4 Si at 2.68–2.91 Å, 8 Mg at 3.07–3.47 Å
Mg ×1 at 0.3156 0.0000 0.9379; neighbours 4 Si at 2.62–2.70 Å, 8 Mg at 3.08–3.45 Å
Mg ×1 at 0.9603 0.0000 0.0449; neighbours 4 Si at 2.68–2.71 Å, 8 Mg at 3.07–3.22 Å
Si ×1 at 0.8514 0.5000 0.4291; neighbours 2 Si at 2.52 Å, 6 Mg at 2.66–2.94 Å
Si ×1 at 0.5170 0.5000 0.6072; neighbours 2 Si at 2.47 Å, 6 Mg at 2.77–2.86 Å
Si ×1 at 0.6697 0.0000 0.9043; neighbours 9 Mg at 2.70–2.88 Å
Si ×1 at 0.7571 0.0000 0.1831; neighbours 1 Si at 2.43 Å, 8 Mg at 2.68–2.98 Å
Si ×1 at 0.2841 0.0000 0.3251; neighbours 1 Si at 2.54 Å, 8 Mg at 2.70–2.96 Å
Si ×1 at 0.3239 0.0000 0.6269; neighbours 3 Si at 2.41–2.47 Å, 5 Mg at 2.63–3.14 Å
Si ×1 at 0.1687 0.0000 0.7614; neighbours 3 Si at 2.41–2.46 Å, 4 Mg at 2.62–3.03 Å
Si ×1 at 0.9403 0.0000 0.3379; neighbours 4 Si at 2.43–2.54 Å, 2 Mg at 2.89 Å
Si ×1 at 0.2144 0.5000 0.0438; neighbours 9 Mg at 2.67–2.98 Å
Si ×1 at 0.9845 0.5000 0.7043; neighbours 2 Si at 2.46 Å, 5 Mg at 2.68–2.84 Å
Volume 206.4 Å³ per formula unit, formation energy 0.015 eV/atom

---

### Bi
Space group P2/m (No. 10), 2 atoms in the conventional cell
Cell: a = 3.230 Å, b = 3.226 Å, c = 6.428 Å, β = 90.48 °
Bi ×2 at 0.4582 0.0000 0.2500; neighbours 6 Bi at 3.22 Å
Volume 33.5 Å³ per formula unit, formation energy 0.036 eV/atom

---

### La2O3
Space group P6/mmm (No. 191), 5 atoms in the conventional cell
Cell: a = 6.326 Å, c = 3.270 Å
La ×2 at 0.6667 0.3333 0.5000; neighbours 6 O at 2.45 Å
O ×3 at 0.5000 0.0000 0.0000; neighbours 4 La at 2.45 Å
Volume 113.4 Å³ per formula unit, formation energy -3.415 eV/atom
Same arrangement of atoms: Ce2O3, Nd2O3